Crystal structure (computed, machine-learned potential, ±0.03 eV/atom)

TiAs2O7
Space group P2_1/c (No. 14), 40 atoms in the conventional cell
Cell: a = 6.556 Å, b = 9.491 Å, c = 9.162 Å, β = 100.41 °
Ti ×4 at 0.6794 0.9079 0.2935; neighbours 5 O at 1.82–1.95 Å
As ×4 at 0.0898 0.7015 0.2351; neighbours 4 O at 1.64–1.73 Å
As ×4 at 0.4202 0.7154 0.0361; neighbours 5 O at 1.69–1.90 Å
O ×4 at 0.6479 0.6766 0.9665; neighbours 1 As at 1.76 Å, 1 Ti at 1.82 Å
O ×4 at 0.0964 0.5260 0.2502; neighbours 1 As at 1.67 Å, 1 Ti at 1.95 Å
O ×4 at 0.1467 0.7498 0.0696; neighbours 2 As at 1.69–1.90 Å
O ×4 at 0.2959 0.7824 0.3489; neighbours 2 As at 1.73–1.76 Å
O ×4 at 0.4453 0.9235 0.6543; neighbours 1 As at 1.69 Å, 1 Ti at 1.90 Å
O ×4 at 0.8641 0.7435 0.7644; neighbours 1 As at 1.64 Å, 1 Ti at 1.93 Å
O ×4 at 0.5023 0.6287 0.6175; neighbours 1 As at 1.70 Å, 1 Ti at 1.84 Å
Volume 140.2 Å³ per formula unit, formation energy -1.861 eV/atom

Crystal structures (±0.7 kcal/mol per atom)

ZnTiAs2O7
Space group P2_1/c (No. 14), 44 atoms in the conventional cell
Cell: a = 8.390 Å, b = 8.400 Å, c = 10.667 Å, β = 126.03 °
Ti ×4 at 0.1461 0.9904 0.2968; neighbours 4 O at 1.68–1.94 Å
Zn ×4 at 0.6585 0.1267 0.1219; neighbours 5 O at 1.98–2.09 Å
As ×4 at 0.5718 0.7770 0.2396; neighbours 4 O at 1.64–1.72 Å
As ×4 at 0.9963 0.7147 0.0320; neighbours 3 O at 1.76–1.86 Å
O ×4 at 0.2764 0.6584 0.9219; neighbours 1 Ti at 1.68 Å, 1 Zn at 2.02 Å
O ×4 at 0.6986 0.6292 0.2291; neighbours 1 As at 1.68 Å, 1 Ti at 1.89 Å
O ×4 at 0.5258 0.9162 0.1097; neighbours 1 As at 1.68 Å, 2 Zn at 2.03–2.05 Å
O ×4 at 0.7335 0.8468 0.4261; neighbours 2 As at 1.72–1.86 Å
O ×4 at 0.0518 0.9151 0.6865; neighbours 1 As at 1.79 Å, 1 Ti at 1.94 Å, 1 Zn at 2.09 Å
O ×4 at 0.3725 0.7750 0.7246; neighbours 1 As at 1.64 Å, 1 Zn at 1.98 Å
O ×4 at 0.9763 0.6080 0.6097; neighbours 1 As at 1.76 Å, 1 Ti at 1.83 Å
Volume 152.0 Å³ per formula unit, formation energy -494 kcal/mol

Zn3Ti3As4O16
Space group P2_1 (No. 4), 52 atoms in the conventional cell
Cell: a = 8.707 Å, b = 4.857 Å, c = 16.360 Å, β = 105.29 °
Ti ×2 at 0.1044 0.0071 0.8731; neighbours 5 O at 1.70–2.11 Å
Ti ×2 at 0.4516 0.0721 0.6431; neighbours 5 O at 1.70–2.17 Å
Ti ×2 at 0.2515 0.4921 0.7595; neighbours 6 O at 1.74–2.75 Å
Zn ×2 at 0.8665 0.9154 0.4439; neighbours 4 O at 1.96–2.02 Å
Zn ×2 at 0.6196 0.0591 0.0485; neighbours 5 O at 1.95–2.31 Å
Zn ×2 at 0.7436 0.9247 0.7516; neighbours 5 O at 1.91–2.20 Å
As ×2 at 0.6598 0.5868 0.5613; neighbours 3 O at 1.77–1.83 Å
As ×2 at 0.9991 0.9673 0.6512; neighbours 3 O at 1.75–1.82 Å
As ×2 at 0.5018 0.4903 0.1495; neighbours 5 O at 1.72–1.88 Å
As ×2 at 0.8235 0.3767 0.9249; neighbours 3 O at 1.75–1.84 Å
O ×2 at 0.3323 0.2535 0.5363; neighbours 1 As at 1.81 Å, 1 Ti at 1.99 Å, 1 Zn at 2.00 Å
O ×2 at 0.8801 0.8309 0.1927; neighbours 2 Ti at 1.74–1.93 Å
O ×2 at 0.9866 0.0898 0.5492; neighbours 1 As at 1.75 Å, 2 Zn at 1.96–2.02 Å
O ×2 at 0.4997 0.2730 0.4171; neighbours 1 As at 1.77 Å, 1 Ti at 1.87 Å
O ×2 at 0.5499 0.8289 0.9479; neighbours 1 As at 1.73 Å, 2 Zn at 1.95–1.99 Å
O ×2 at 0.7823 0.2994 0.0239; neighbours 1 As at 1.79 Å, 1 Zn at 1.96 Å, 1 Ti at 1.99 Å
O ×2 at 0.5678 0.8217 0.1421; neighbours 1 As at 1.72 Å, 1 Zn at 2.06 Å, 1 Ti at 2.10 Å
O ×2 at 0.2955 0.5965 0.1369; neighbours 2 As at 1.83–1.84 Å, 1 Zn at 2.11 Å
O ×2 at 0.0055 0.2031 0.9426; neighbours 1 As at 1.75 Å, 1 Ti at 1.86 Å
O ×2 at 0.8755 0.1699 0.3474; neighbours 1 As at 1.81 Å, 1 Ti at 2.00 Å, 1 Zn at 2.02 Å
O ×2 at 0.2945 0.2334 0.6897; neighbours 2 Ti at 1.80–1.90 Å
O ×2 at 0.1915 0.2927 0.3634; neighbours 2 As at 1.82 Å, 1 Zn at 2.20 Å
O ×2 at 0.9543 0.8188 0.8111; neighbours 1 Ti at 1.70 Å, 1 Zn at 1.91 Å
O ×2 at 0.3734 0.7409 0.3158; neighbours 1 Ti at 1.70 Å, 1 Zn at 2.01 Å
O ×2 at 0.4927 0.3231 0.2424; neighbours 1 As at 1.74 Å, 1 Zn at 2.14 Å, 2 Ti at 2.17–2.75 Å
O ×2 at 0.2943 0.8328 0.8325; neighbours 1 As at 1.88 Å, 2 Ti at 2.02–2.11 Å, 1 Zn at 2.31 Å
Volume 333.6 Å³ per formula unit, formation energy -1237 kcal/mol

TlAsO4
Space group Pbcn (No. 60), 24 atoms in the conventional cell
Cell: a = 4.714 Å, b = 12.429 Å, c = 4.844 Å
Tl ×4 at 0.5000 0.8689 0.2500; neighbours 8 O at 2.20–2.63 Å
As ×4 at 0.0000 0.8911 0.7500; neighbours 4 O at 1.69 Å
O ×8 at 0.2489 0.9571 0.9369; neighbours 1 As at 1.69 Å, 2 Tl at 2.21–2.63 Å
O ×8 at 0.1741 0.8070 0.5326; neighbours 1 As at 1.70 Å, 2 Tl at 2.20–2.56 Å
Volume 71.0 Å³ per formula unit, formation energy -165 kcal/mol